Polymorphs of Li2Hf2O5 (computed, machine-learned potential, ±1.4 kcal/mol)

a) P2_1/c, 100.7 Å³ per formula unit, energy above the lowest 4.3 kcal/mol; a = 10.312 Å, b = 3.785 Å, c = 12.854 Å, β = 126.6 °
   Li: 4 O at 1.95–2.09 Å
   Hf: 6 to 7 O at 1.91–3.00 Å
   O: 1 to 4 Hf at 1.91–3.00 Å, 0 to 4 Li at 1.95–2.09 Å
b) C2/c, 100.1 Å³ per formula unit, energy above the lowest 0.0 kcal/mol; a = 9.060 Å, b = 6.452 Å, c = 7.512 Å, β = 114.2 °
   Li: 4 O at 1.98–2.09 Å
   Hf: 6 O at 2.02–2.14 Å
   O: 2 to 3 Hf at 2.02–2.14 Å, 1 to 2 Li at 1.98–2.09 Å